Reactions of GeSe2 with selenides of the alkali metals (calculated, ±30 kJ/mol)

element,reaction,energy per formula unit of product (kJ/mol)
Na,Na2Se + 2 GeSe2 -> Na2Ge2Se5,-76
K,K2Se + 2 GeSe2 -> K2Ge2Se5,-138
Rb,Rb2Se + 2 GeSe2 -> Rb2Ge2Se5,-160

Reactions of HfO2 with oxides of the alkali metals (±3 kcal/mol)

- Li: reaction Li2O + 2 HfO2 → Li2Hf2O5, reaction energy per formula unit formed 5 kcal/mol
- K: reaction K2O + 2 HfO2 → K2Hf2O5, reaction energy per formula unit formed -39 kcal/mol
- Rb: reaction Rb2O + 2 HfO2 → Rb2Hf2O5, reaction energy per formula unit formed -12 kcal/mol

Reactions of MnS with sulfides of the alkali metals (±6 kcal/mol)

element,reaction,energy per formula unit of product (kcal/mol),change in volume (%)
Li,3 Li2S + MnS ⟶ Li6MnS4,2,7.7
Na,3 Na2S + MnS ⟶ Na6MnS4,-6,-0.3
K,3 K2S + MnS ⟶ K6MnS4,-22,-4.7